Relaxed crystal structures (computed, machine-learned potential, ±1.2 kcal/mol per atom)

### Sc5Ni2In4
Space group Pbam (No. 55), 22 atoms in the conventional cell
Cell: a = 7.522 Å, b = 17.124 Å, c = 3.325 Å
Sc ×4 at 0.1252 0.9145 0.5000
Sc ×2 at 0.0000 0.5000 0.5000
Sc ×4 at 0.7526 0.7792 0.5000
In ×4 at 0.2013 0.0681 0.0000
In ×4 at 0.9294 0.6519 0.0000
Ni ×4 at 0.4619 0.3051 0.0000
Volume 214.1 Å³ per formula unit, formation energy -150 kcal/mol

---

### PbH9C3I
Space group P2_12_12_1 (No. 19), 56 atoms in the conventional cell
Cell: a = 6.308 Å, b = 9.978 Å, c = 11.287 Å
H ×4 at 0.5553 0.4756 0.4147
H ×4 at 0.5768 0.7334 0.0242
H ×4 at 0.6106 0.8408 0.6646
H ×4 at 0.6140 0.7469 0.8002
H ×4 at 0.6772 0.6665 0.6624
H ×4 at 0.6952 0.3487 0.5838
H ×4 at 0.7527 0.3997 0.9537
H ×4 at 0.7966 0.4911 0.3311
H ×4 at 0.7689 0.8284 0.1063
Pb ×4 at 0.5191 0.6870 0.2619
C ×4 at 0.6758 0.5439 0.3816
C ×4 at 0.6908 0.7319 0.0964
C ×4 at 0.6844 0.7590 0.7129
I ×4 at 0.6837 0.9358 0.3876
Volume 177.6 Å³ per formula unit, formation energy -23 kcal/mol

---

### H8N2SO4
Space group Pnma (No. 62), 60 atoms in the conventional cell
Cell: a = 7.534 Å, b = 6.177 Å, c = 10.510 Å
H ×8 at 0.8437 0.8836 0.8208
H ×4 at 0.0620 0.2500 0.2988
H ×4 at 0.9637 0.2500 0.1533
H ×4 at 0.1684 0.2500 0.8824
H ×8 at 0.6630 0.8839 0.0489
H ×4 at 0.3727 0.2500 0.8150
S ×4 at 0.7525 0.2500 0.9267
N ×4 at 0.0820 0.2500 0.2030
N ×4 at 0.3031 0.2500 0.8989
O ×8 at 0.3429 0.9468 0.1145
O ×4 at 0.7654 0.2500 0.0670
O ×4 at 0.9307 0.2500 0.8681
Volume 122.3 Å³ per formula unit, formation energy -316 kcal/mol

---

### Cr3VP6O24
Space group P1 (No. 1), 34 atoms in the conventional cell
Cell: a = 8.131 Å, b = 8.172 Å, c = 8.478 Å, α = 61.25 °, β = 62.03 °, γ = 60.21 °
V ×1 at 0.8681 0.8589 0.4101
Cr ×1 at 0.1365 0.1384 0.5861
Cr ×1 at 0.3542 0.3608 0.9293
Cr ×1 at 0.6397 0.6435 0.0682
P ×1 at 0.7530 0.4643 0.7530
P ×1 at 0.0271 0.7536 0.7552
P ×1 at 0.4754 0.0259 0.7503
P ×1 at 0.5257 0.9734 0.2498
P ×1 at 0.9717 0.2523 0.2461
P ×1 at 0.2508 0.5316 0.2443
O ×1 at 0.2290 0.5309 0.0774
O ×1 at 0.5085 0.1749 0.0936
O ×1 at 0.8982 0.2566 0.7404
O ×1 at 0.1691 0.2258 0.0915
O ×1 at 0.5458 0.4846 0.7809
O ×1 at 0.8148 0.6238 0.5688
O ×1 at 0.1046 0.8942 0.7446
O ×1 at 0.1793 0.5387 0.7917
O ×1 at 0.4841 0.1864 0.7828
O ×1 at 0.3740 0.9899 0.4377
O ×1 at 0.7355 0.8982 0.2677
O ×1 at 0.0080 0.1852 0.4366
O ×1 at 0.0028 0.8113 0.5650
O ×1 at 0.2670 0.1063 0.7188
O ×1 at 0.6293 0.9945 0.5674
O ×1 at 0.5180 0.8194 0.2042
O ×1 at 0.8171 0.4578 0.2209
O ×1 at 0.8945 0.1021 0.2689
O ×1 at 0.1885 0.3787 0.4280
O ×1 at 0.4588 0.5137 0.2173
O ×1 at 0.8275 0.7707 0.9080
O ×1 at 0.1024 0.7395 0.2664
O ×1 at 0.4709 0.8339 0.9121
O ×1 at 0.7702 0.4801 0.9171
Volume 408.5 Å³ per formula unit, formation energy -1720 kcal/mol

---

### Ba2CoCu2EuO7
Space group Pmmm (No. 47), 13 atoms in the conventional cell
Cell: a = 3.845 Å, b = 3.893 Å, c = 11.598 Å
Ba ×2 at 0.5000 0.5000 0.6858
Eu ×1 at 0.5000 0.5000 0.0000
Co ×1 at 0.0000 0.0000 0.5000
Cu ×2 at 0.0000 0.0000 0.8575
O ×2 at 0.5000 0.0000 0.8740
O ×2 at 0.0000 0.0000 0.6534
O ×2 at 0.0000 0.5000 0.8744
O ×1 at 0.0000 0.5000 0.5000
Volume 173.6 Å³ per formula unit, formation energy -631 kcal/mol

---

### Li4FeC6ClO21
Space group P1 (No. 1), 132 atoms in the conventional cell
Cell: a = 9.347 Å, b = 9.352 Å, c = 23.046 Å, α = 85.45 °, β = 87.13 °, γ = 60.25 °
Li: neighbours 3 to 6 O at 1.84–2.41 Å, 0 to 1 Cl at 2.70 Å
Fe: neighbours 6 O at 1.97–2.08 Å
C: neighbours 2 O at 1.22–1.28 Å, 1 C at 1.54 Å
Cl: neighbours 3 O at 1.47–1.51 Å, 0 to 1 Li at 2.70 Å
O: neighbours 0 to 1 C at 1.22–1.28 Å, 0 to 1 Fe at 1.97–2.08 Å, 0 to 3 Li at 1.84–2.41 Å, 0 to 1 O at 1.20 Å, 0 to 1 Cl at 1.47–1.51 Å
Volume 435.8 Å³ per formula unit, formation energy -862 kcal/mol

---

### Eu2Al3O8
Space group R3m (No. 160), 78 atoms in the conventional cell
Cell: a = 12.502 Å, c = 7.685 Å
Eu ×9 at 0.1902 0.0951 0.1053
Eu ×3 at 0.0000 0.0000 0.6825
Al ×18 at 0.7479 0.7488 0.5014
O ×9 at 0.8641 0.9320 0.9170
O ×3 at 0.0000 0.0000 0.2249
O ×9 at 0.7001 0.8500 0.5787
O ×9 at 0.1871 0.0935 0.5406
O ×18 at 0.7257 0.0031 0.2766
Volume 173.4 Å³ per formula unit, formation energy -969 kcal/mol

---

### MgFe6O6F6
Space group P1 (No. 1), 19 atoms in the conventional cell
Cell: a = 4.947 Å, b = 5.231 Å, c = 8.637 Å, α = 91.08 °, β = 90.47 °, γ = 95.97 °
Mg ×1 at 0.4723 0.9469 0.3394
Fe ×1 at 0.9695 0.9473 0.0059
Fe ×1 at 0.9647 0.9553 0.6635
Fe ×1 at 0.9961 0.2415 0.3447
Fe ×1 at 0.4290 0.5930 0.8295
Fe ×1 at 0.5711 0.4270 0.1439
Fe ×1 at 0.5675 0.4410 0.5156
O ×1 at 0.7680 0.1277 0.5048
O ×1 at 0.7885 0.1566 0.1611
O ×1 at 0.3668 0.3091 0.3265
O ×1 at 0.6864 0.6701 0.9981
O ×1 at 0.6873 0.6766 0.6734
O ×1 at 0.1755 0.8265 0.8351
F ×1 at 0.8058 0.1369 0.8391
F ×1 at 0.2799 0.3161 0.9945
F ×1 at 0.2666 0.3089 0.6769
F ×1 at 0.7106 0.6820 0.3171
F ×1 at 0.2227 0.8366 0.1656
F ×1 at 0.2161 0.8314 0.5012
Volume 222.2 Å³ per formula unit, formation energy -926 kcal/mol